Relaxed crystal structures (calculated, ±5 kJ/mol per atom)

### Mg14HfNb
Space group Amm2 (No. 38), 32 atoms in the conventional cell
Cell: a = 10.180 Å, b = 6.114 Å, c = 11.225 Å
Hf ×2 at 0.5000 0.0000 0.6728; neighbours 2 Nb at 3.06 Å, 10 Mg at 3.08–3.20 Å
Mg ×2 at 0.0000 0.5000 0.6687; neighbours 12 Mg at 3.06–3.20 Å
Mg ×2 at 0.0000 0.0000 0.6671; neighbours 12 Mg at 3.06–3.21 Å
Mg ×4 at 0.5000 0.7483 0.4232; neighbours 8 Mg at 3.04–3.15 Å, 2 Nb at 3.17–3.22 Å, 2 Hf at 3.19 Å
Mg ×4 at 0.0000 0.7512 0.4186; neighbours 12 Mg at 3.04–3.22 Å
Mg ×8 at 0.2569 0.7469 0.5831; neighbours 10 Mg at 3.02–3.28 Å, 1 Nb at 3.06 Å, 1 Hf at 3.09 Å
Mg ×4 at 0.2589 0.0000 0.3251; neighbours 1 Nb at 3.00 Å, 11 Mg at 3.06–3.28 Å
Mg ×4 at 0.2503 0.5000 0.3277; neighbours 11 Mg at 3.06–3.24 Å, 1 Hf at 3.08 Å
Nb ×2 at 0.5000 0.5000 0.6715; neighbours 10 Mg at 3.00–3.22 Å, 2 Hf at 3.06 Å
Volume 349.4 Å³ per formula unit, formation energy 154 kJ/mol

### Mg14HfNi
Space group P-6m2 (No. 187), 16 atoms in the conventional cell
Cell: a = 6.276 Å, c = 9.925 Å
Hf ×1 at 0.6667 0.3333 0.5000; neighbours 12 Mg at 3.11–3.14 Å
Mg ×3 at 0.6611 0.8306 0.0000; neighbours 10 Mg at 3.03–3.19 Å, 2 Ni at 3.14 Å
Mg ×3 at 0.6776 0.8388 0.5000; neighbours 10 Mg at 3.03–3.24 Å, 2 Hf at 3.14 Å
Mg ×6 at 0.8250 0.1750 0.2394; neighbours 1 Ni at 2.93 Å, 10 Mg at 2.98–3.30 Å, 1 Hf at 3.11 Å
Mg ×2 at 0.3333 0.6667 0.2603; neighbours 12 Mg at 3.03–3.15 Å
Ni ×1 at 0.6667 0.3333 0.0000; neighbours 12 Mg at 2.93–3.14 Å
Volume 338.6 Å³ per formula unit, formation energy 98 kJ/mol

### Mg6HfNi
Space group Pm (No. 6), 8 atoms in the conventional cell
Cell: a = 5.536 Å, b = 4.763 Å, c = 6.193 Å, β = 101.27 °
Hf ×1 at 0.6150 0.0000 0.4190; neighbours 2 Ni at 2.64–3.11 Å, 12 Mg at 3.03–3.52 Å
Mg ×1 at 0.1571 0.0000 0.7424; neighbours 1 Ni at 2.77 Å, 8 Mg at 2.91–3.20 Å, 2 Hf at 3.27–3.52 Å
Mg ×1 at 0.6986 0.0000 0.9495; neighbours 1 Ni at 2.87 Å, 8 Mg at 2.95–3.29 Å, 2 Hf at 3.03–3.23 Å
Mg ×1 at 0.3434 0.5000 0.0796; neighbours 9 Mg at 2.92–3.29 Å, 2 Ni at 3.06 Å, 2 Hf at 3.33 Å
Mg ×1 at 0.8785 0.5000 0.2437; neighbours 2 Ni at 2.75 Å, 7 Mg at 2.83–3.18 Å, 2 Hf at 3.10 Å
Mg ×1 at 0.3317 0.5000 0.5492; neighbours 7 Mg at 2.83–3.27 Å, 2 Ni at 2.96 Å, 2 Hf at 3.05 Å
Mg ×1 at 0.8441 0.5000 0.7249; neighbours 9 Mg at 2.83–3.18 Å, 2 Hf at 3.15 Å
Ni ×1 at 0.1315 0.0000 0.2916; neighbours 2 Hf at 2.64–3.11 Å, 8 Mg at 2.75–3.06 Å
Volume 160.1 Å³ per formula unit, formation energy 56 kJ/mol

### Mg6NiHfO8
Space group Pm (No. 6), 16 atoms in the conventional cell
Cell: a = 4.169 Å, b = 4.129 Å, c = 9.304 Å, β = 91.47 °
Hf ×1 at 0.4813 0.5000 0.0044; neighbours 6 O at 2.03–2.36 Å
Mg ×1 at 0.9954 0.0000 0.4968; neighbours 6 O at 1.96–2.09 Å
Mg ×1 at 0.4973 0.5000 0.4901; neighbours 6 O at 2.07–2.44 Å
Mg ×1 at 0.0119 0.5000 0.7277; neighbours 5 O at 2.06–2.13 Å
Mg ×1 at 0.9836 0.5000 0.2574; neighbours 6 O at 2.08–2.31 Å
Mg ×1 at 0.5108 0.0000 0.7235; neighbours 5 O at 2.02–2.15 Å
Mg ×1 at 0.4822 0.0000 0.2677; neighbours 6 O at 1.97–2.20 Å
Ni ×1 at 0.1254 0.0000 0.9215; neighbours 2 O at 1.87–1.92 Å
O ×1 at 0.9948 0.0000 0.7219; neighbours 1 Ni at 1.92 Å, 5 Mg at 2.02–2.15 Å
O ×1 at 0.9826 0.0000 0.2860; neighbours 5 Mg at 1.96–2.09 Å
O ×1 at 0.5224 0.5000 0.7519; neighbours 5 Mg at 2.06–2.44 Å, 1 Hf at 2.36 Å
O ×1 at 0.4830 0.5000 0.2569; neighbours 5 Mg at 2.07–2.17 Å, 1 Hf at 2.35 Å
O ×1 at 0.9672 0.5000 0.0290; neighbours 2 Hf at 2.03–2.16 Å, 1 Mg at 2.12 Å
O ×1 at 0.9987 0.5000 0.5058; neighbours 6 Mg at 2.06–2.31 Å
O ×1 at 0.4686 0.0000 0.0554; neighbours 1 Ni at 1.87 Å, 1 Mg at 1.97 Å, 2 Hf at 2.12 Å
O ×1 at 0.4949 0.0000 0.5039; neighbours 6 Mg at 2.04–2.20 Å
Volume 160.1 Å³ per formula unit, formation energy −4314 kJ/mol